Relaxed crystal structures (computed, ±0.03 eV per atom)

KLaFeBiO6
Space group F-43m (No. 216), 40 atoms in the conventional cell
Cell: a = 8.036 Å
K ×4 at 0.0000 0.0000 0.0000; neighbours 12 O at 2.84 Å
La ×4 at 0.0000 0.5000 0.0000; neighbours 12 O at 2.84 Å
Fe ×4 at 0.2500 0.2500 0.2500; neighbours 6 O at 1.97 Å
Bi ×4 at 0.7500 0.2500 0.2500; neighbours 6 O at 2.04 Å
O ×24 at 0.0043 0.2500 0.2500; neighbours 1 Fe at 1.97 Å, 1 Bi at 2.04 Å, 2 K at 2.84 Å, 2 La at 2.84 Å
Volume 129.7 Å³ per formula unit, formation energy -19.36 eV per formula unit
Same arrangement of atoms: BaSrSmSbO6, BaSrCuBiO6, BaCaYSbO6, NaYSnWO6

---

KNdFeBiO6
Space group F-43m (No. 216), 40 atoms in the conventional cell
Cell: a = 8.003 Å
K ×4 at 0.7500 0.2500 0.2500; neighbours 12 O at 2.83 Å
Nd ×4 at 0.2500 0.7500 0.7500; neighbours 12 O at 2.83 Å
Fe ×4 at 0.0000 0.0000 0.0000; neighbours 6 O at 1.97 Å
Bi ×4 at 0.0000 0.0000 0.5000; neighbours 6 O at 2.04 Å
O ×24 at 0.7544 0.0000 0.0000; neighbours 1 Fe at 1.97 Å, 1 Bi at 2.04 Å, 2 K at 2.83 Å, 2 Nd at 2.83 Å
Volume 128.1 Å³ per formula unit, formation energy -18.69 eV per formula unit
Same arrangement of atoms: KCaCeBiO6, NaCaHfNbO6, NaCaCeFeO6, NaSmEuWO6

---

KPrFeBiO6
Space group F-43m (No. 216), 40 atoms in the conventional cell
Cell: a = 8.010 Å
K ×4 at 0.5000 0.5000 0.5000; neighbours 12 O at 2.83 Å
Pr ×4 at 0.0000 0.0000 0.0000; neighbours 12 O at 2.83 Å
Fe ×4 at 0.2500 0.7500 0.7500; neighbours 6 O at 1.97 Å
Bi ×4 at 0.2500 0.2500 0.7500; neighbours 6 O at 2.04 Å
O ×24 at 0.2500 0.7500 0.5044; neighbours 1 Fe at 1.97 Å, 1 Bi at 2.04 Å, 2 Pr at 2.83 Å, 2 K at 2.83 Å
Volume 128.5 Å³ per formula unit, formation energy -18.81 eV per formula unit
Same arrangement of atoms: BaEuDySbO6, NaCeHfNbO6, CaNdCrHfO6, NaSrBiSnO6

---

LaMnFe3Bi3O12
Space group P1 (No. 1), 20 atoms in the conventional cell
Cell: a = 5.483 Å, b = 5.511 Å, c = 9.620 Å, α = 75.16 °, β = 74.33 °, γ = 60.86 °
La ×1 at 0.6112 0.6342 0.6262; neighbours 12 O at 2.45–3.36 Å
Mn ×1 at 0.2459 0.2416 0.7505; neighbours 6 O at 1.89–2.16 Å
Fe ×1 at 0.4979 0.5004 0.0064; neighbours 6 O at 1.91–2.14 Å
Fe ×1 at 0.9874 0.0098 0.4951; neighbours 6 O at 1.93–2.05 Å
Fe ×1 at 0.7471 0.7660 0.2521; neighbours 6 O at 1.95–2.07 Å
Bi ×1 at 0.3407 0.3623 0.3967; neighbours 6 O at 2.26–2.79 Å
Bi ×1 at 0.8204 0.9268 0.8850; neighbours 6 O at 2.18–2.83 Å
Bi ×1 at 0.0720 0.1933 0.1232; neighbours 6 O at 2.18–2.89 Å
O ×1 at 0.8963 0.9499 0.3307; neighbours 2 Fe at 1.93–1.95 Å, 2 Bi at 2.36–2.79 Å, 1 La at 3.36 Å
O ×1 at 0.4621 0.3460 0.8361; neighbours 1 Mn at 1.96 Å, 1 Fe at 2.12 Å, 1 Bi at 2.22 Å, 1 La at 2.45 Å
O ×1 at 0.6474 0.5389 0.1602; neighbours 2 Fe at 1.97–2.04 Å, 2 Bi at 2.18–2.71 Å
O ×1 at 0.0620 0.1100 0.6650; neighbours 1 Mn at 1.92 Å, 1 Fe at 2.05 Å, 1 Bi at 2.44 Å, 2 La at 2.75–2.88 Å
O ×1 at 0.3916 0.9260 0.3995; neighbours 2 Fe at 2.02 Å, 1 Bi at 2.28 Å, 1 La at 2.55 Å
O ×1 at 0.9354 0.3239 0.9069; neighbours 1 Mn at 1.89 Å, 1 Fe at 2.14 Å, 2 Bi at 2.23–2.62 Å, 1 La at 3.26 Å
O ×1 at 0.6243 0.0840 0.0940; neighbours 2 Fe at 1.97–2.06 Å, 3 Bi at 2.18–2.89 Å
O ×1 at 0.0919 0.6235 0.5964; neighbours 1 Fe at 1.96 Å, 1 Mn at 2.16 Å, 1 Bi at 2.39 Å, 2 La at 2.55–2.97 Å
O ×1 at 0.9001 0.4182 0.4048; neighbours 2 Fe at 2.05 Å, 1 Bi at 2.26 Å, 1 La at 2.47 Å
O ×1 at 0.4728 0.8328 0.8680; neighbours 1 Fe at 1.94 Å, 1 Mn at 2.15 Å, 1 Bi at 2.26 Å, 1 La at 2.59 Å
O ×1 at 0.1245 0.5789 0.1131; neighbours 2 Fe at 1.91–2.07 Å, 2 Bi at 2.25–2.83 Å
O ×1 at 0.5693 0.1335 0.5904; neighbours 1 Mn at 1.96 Å, 1 Fe at 2.05 Å, 1 Bi at 2.27 Å, 2 La at 2.59–2.99 Å
Volume 241.8 Å³ per formula unit, formation energy -36.51 eV per formula unit

---

LaFe5Bi4O15
Space group P1 (No. 1), 50 atoms in the conventional cell
Cell: a = 5.552 Å, b = 5.574 Å, c = 22.936 Å, α = 83.05 °, β = 83.13 °, γ = 60.18 °
La ×1 at 0.8175 0.7650 0.5994; neighbours 12 O at 2.41–3.17 Å
La ×1 at 0.4199 0.3627 0.7963; neighbours 12 O at 2.42–3.17 Å
Fe ×1 at 0.9762 0.9027 0.1459; neighbours 6 O at 1.94–2.11 Å
Fe ×1 at 0.5769 0.5007 0.3461; neighbours 6 O at 1.94–2.10 Å
Fe ×1 at 0.1759 0.1009 0.5472; neighbours 6 O at 1.92–2.12 Å
Fe ×1 at 0.7723 0.7052 0.7467; neighbours 6 O at 1.92–2.09 Å
Fe ×1 at 0.3766 0.3057 0.9450; neighbours 6 O at 1.93–2.13 Å
Fe ×1 at 0.8782 0.8019 0.4456; neighbours 6 O at 1.93–2.10 Å
Fe ×1 at 0.4842 0.3873 0.6451; neighbours 6 O at 1.98–2.02 Å
Fe ×1 at 0.0831 0.9818 0.8462; neighbours 6 O at 1.96–2.05 Å
Fe ×1 at 0.6749 0.6019 0.0461; neighbours 6 O at 1.95–2.10 Å
Fe ×1 at 0.2757 0.2019 0.2462; neighbours 6 O at 1.94–2.11 Å
Bi ×1 at 0.8860 0.9243 0.3009; neighbours 6 O at 2.23–2.54 Å
Bi ×1 at 0.4950 0.5178 0.5019; neighbours 6 O at 2.25–2.50 Å
Bi ×1 at 0.0919 0.1140 0.7028; neighbours 6 O at 2.27–2.53 Å
Bi ×1 at 0.6837 0.7196 0.9020; neighbours 6 O at 2.25–2.51 Å
Bi ×1 at 0.2847 0.3253 0.1011; neighbours 6 O at 2.24–2.53 Å
Bi ×1 at 0.9865 0.0256 0.0006; neighbours 6 O at 2.23–2.54 Å
Bi ×1 at 0.5881 0.6254 0.2010; neighbours 6 O at 2.24–2.53 Å
Bi ×1 at 0.1862 0.2245 0.4020; neighbours 6 O at 2.24–2.55 Å
O ×1 at 0.5182 0.8085 0.2890; neighbours 2 Fe at 1.94–2.11 Å, 2 Bi at 2.28–2.48 Å
O ×1 at 0.1155 0.4123 0.4899; neighbours 2 Fe at 1.96–2.10 Å, 2 Bi at 2.28–2.50 Å, 1 La at 3.14 Å
O ×1 at 0.7078 0.0276 0.6928; neighbours 2 Fe at 1.95–2.02 Å, 1 Bi at 2.45 Å, 2 La at 2.58–2.98 Å
O ×1 at 0.3181 0.6142 0.8892; neighbours 2 Fe at 1.93–2.01 Å, 1 Bi at 2.43 Å, 1 La at 2.54 Å
O ×1 at 0.9163 0.2102 0.0887; neighbours 2 Fe at 1.94–2.10 Å, 2 Bi at 2.28–2.48 Å
O ×1 at 0.1401 0.9727 0.2081; neighbours 2 Fe at 1.95–2.08 Å, 2 Bi at 2.27–2.47 Å
O ×1 at 0.7410 0.5699 0.4085; neighbours 2 Fe at 1.95–2.09 Å, 2 Bi at 2.25–2.47 Å
O ×1 at 0.3253 0.1957 0.6066; neighbours 2 Fe at 1.92–2.01 Å, 1 Bi at 2.53 Å, 2 La at 2.59–3.02 Å
O ×1 at 0.9138 0.7989 0.8076; neighbours 2 Fe at 1.92–2.02 Å, 1 Bi at 2.49 Å, 2 La at 2.66–2.98 Å
O ×1 at 0.5405 0.3721 0.0079; neighbours 2 Fe at 1.96–2.08 Å, 2 Bi at 2.26–2.48 Å
O ×1 at 0.2009 0.6202 0.3818; neighbours 2 Fe at 1.95–2.07 Å, 2 Bi at 2.24–2.54 Å
O ×1 at 0.7965 0.2623 0.5808; neighbours 2 Fe at 1.93–2.02 Å, 1 Bi at 2.42 Å, 2 La at 2.70–2.94 Å
O ×1 at 0.3908 0.8551 0.7794; neighbours 2 Fe at 1.94–2.05 Å, 1 Bi at 2.37 Å, 2 La at 2.65–2.99 Å
O ×1 at 0.0020 0.4202 0.9813; neighbours 2 Fe at 1.95–2.10 Å, 2 Bi at 2.23–2.51 Å
O ×1 at 0.6006 0.0220 0.1816; neighbours 2 Fe at 1.95–2.09 Å, 2 Bi at 2.24–2.53 Å
O ×1 at 0.4982 0.3213 0.2815; neighbours 2 Fe at 1.95–2.08 Å, 2 Bi at 2.23–2.53 Å
O ×1 at 0.0877 0.9243 0.4836; neighbours 2 Fe at 1.94–2.08 Å, 2 Bi at 2.31–2.55 Å, 1 La at 3.15 Å
O ×1 at 0.6851 0.5338 0.6821; neighbours 2 Fe at 1.98–2.08 Å, 1 Bi at 2.35 Å, 2 La at 2.41–3.13 Å
O ×1 at 0.3003 0.1233 0.8798; neighbours 2 Fe at 2.00–2.10 Å, 1 Bi at 2.25 Å, 1 La at 2.42 Å
O ×1 at 0.8955 0.7220 0.0815; neighbours 2 Fe at 1.95–2.09 Å, 2 Bi at 2.24–2.54 Å
O ×1 at 0.9822 0.2709 0.3087; neighbours 2 Fe at 1.95–2.09 Å, 2 Bi at 2.28–2.47 Å
O ×1 at 0.5845 0.8637 0.5091; neighbours 2 Fe at 1.97–2.12 Å, 1 Bi at 2.25 Å, 1 La at 2.43 Å
O ×1 at 0.1733 0.4782 0.7070; neighbours 2 Fe at 1.99–2.09 Å, 1 Bi at 2.30 Å, 2 La at 2.44–3.10 Å
O ×1 at 0.7775 0.0790 0.9073; neighbours 2 Fe at 1.96–2.07 Å, 2 Bi at 2.33–2.47 Å, 1 La at 3.17 Å
O ×1 at 0.3788 0.6733 0.1079; neighbours 2 Fe at 1.95–2.09 Å, 2 Bi at 2.27–2.48 Å
O ×1 at 0.6850 0.1083 0.3888; neighbours 2 Fe at 1.93–2.10 Å, 2 Bi at 2.28–2.50 Å
O ×1 at 0.2789 0.7166 0.5896; neighbours 2 Fe at 2.00–2.07 Å, 1 Bi at 2.31 Å, 2 La at 2.42–3.17 Å
O ×1 at 0.8830 0.3131 0.7884; neighbours 2 Fe at 2.03–2.09 Å, 1 Bi at 2.27 Å, 2 La at 2.43–3.15 Å
O ×1 at 0.4858 0.9088 0.9882; neighbours 2 Fe at 1.95–2.13 Å, 2 Bi at 2.25–2.50 Å
O ×1 at 0.0852 0.5095 0.1889; neighbours 2 Fe at 1.94–2.11 Å, 2 Bi at 2.27–2.49 Å
Volume 304.9 Å³ per formula unit, formation energy -42.92 eV per formula unit

---

LaFe5Bi4O15
Space group P1 (No. 1), 50 atoms in the conventional cell
Cell: a = 5.544 Å, b = 9.628 Å, c = 12.506 Å, α = 97.44 °, β = 102.79 °, γ = 106.69 °
La ×1 at 0.6249 0.4325 0.8283; neighbours 12 O at 2.42–3.23 Å
La ×1 at 0.8349 0.2363 0.4344; neighbours 12 O at 2.42–3.22 Å
Fe ×1 at 0.4883 0.0887 0.8863; neighbours 6 O at 1.94–2.13 Å
Fe ×1 at 0.6850 0.8899 0.4843; neighbours 6 O at 1.91–2.15 Å
Fe ×1 at 0.8839 0.6880 0.0904; neighbours 6 O at 1.94–2.11 Å
Fe ×1 at 0.0868 0.4861 0.6865; neighbours 6 O at 1.93–2.10 Å
Fe ×1 at 0.2878 0.2859 0.2862; neighbours 6 O at 1.92–2.11 Å
Fe ×1 at 0.3938 0.1923 0.5939; neighbours 6 O at 1.97–2.05 Å
Fe ×1 at 0.5997 0.9938 0.1948; neighbours 6 O at 1.97–2.05 Å
Fe ×1 at 0.7909 0.7901 0.7864; neighbours 6 O at 1.93–2.12 Å
Fe ×1 at 0.9872 0.5904 0.3855; neighbours 6 O at 1.93–2.11 Å
Fe ×1 at 0.1805 0.3846 0.9878; neighbours 6 O at 1.94–2.09 Å
Bi ×1 at 0.9181 0.1107 0.7115; neighbours 6 O at 2.22–2.57 Å
Bi ×1 at 0.1198 0.9198 0.3076; neighbours 6 O at 2.22–2.61 Å
Bi ×1 at 0.3146 0.7148 0.9095; neighbours 6 O at 2.25–2.51 Å
Bi ×1 at 0.5103 0.5130 0.5101; neighbours 6 O at 2.26–2.49 Å
Bi ×1 at 0.6992 0.3042 0.1141; neighbours 6 O at 2.22–2.54 Å
Bi ×1 at 0.0098 0.0068 0.0119; neighbours 6 O at 2.26–2.48 Å
Bi ×1 at 0.2137 0.8139 0.6059; neighbours 6 O at 2.19–2.67 Å
Bi ×1 at 0.3981 0.6105 0.2065; neighbours 6 O at 2.24–2.58 Å
O ×1 at 0.6281 0.0655 0.0536; neighbours 2 Fe at 2.00–2.13 Å, 2 Bi at 2.22–2.48 Å
O ×1 at 0.2143 0.4583 0.8511; neighbours 2 Fe at 1.96–2.10 Å, 1 Bi at 2.35 Å, 2 La at 2.43–3.15 Å
O ×1 at 0.4206 0.2627 0.4519; neighbours 2 Fe at 2.00–2.10 Å, 1 Bi at 2.30 Å, 2 La at 2.44–3.14 Å
O ×1 at 0.8250 0.8652 0.6528; neighbours 2 Fe at 1.93–2.15 Å, 2 Bi at 2.25–2.52 Å
O ×1 at 0.0274 0.6594 0.2500; neighbours 2 Fe at 1.93–2.06 Å, 2 Bi at 2.39 Å
O ×1 at 0.8052 0.2819 0.9425; neighbours 2 Fe at 1.94–2.07 Å, 1 Bi at 2.35 Å, 1 La at 2.42 Å
O ×1 at 0.4244 0.6692 0.7488; neighbours 2 Fe at 1.94–2.08 Å, 2 Bi at 2.25–2.67 Å, 1 La at 2.99 Å
O ×1 at 0.6167 0.4779 0.3458; neighbours 2 Fe at 1.94–2.10 Å, 2 Bi at 2.27–2.58 Å, 1 La at 3.13 Å
O ×1 at 0.0074 0.0818 0.5471; neighbours 2 Fe at 2.01–2.08 Å, 1 Bi at 2.22 Å, 1 La at 2.42 Å
O ×1 at 0.2187 0.8797 0.1466; neighbours 2 Fe at 1.99–2.11 Å, 2 Bi at 2.22–2.48 Å
O ×1 at 0.3223 0.2223 0.9719; neighbours 2 Fe at 1.95–2.10 Å, 2 Bi at 2.28–2.48 Å, 1 La at 3.23 Å
O ×1 at 0.9334 0.6250 0.7725; neighbours 2 Fe at 1.97–2.09 Å, 1 Bi at 2.26 Å, 1 La at 2.43 Å
O ×1 at 0.1307 0.4261 0.3720; neighbours 2 Fe at 1.97–2.11 Å, 1 Bi at 2.26 Å, 1 La at 2.42 Å
O ×1 at 0.5150 0.0207 0.5687; neighbours 2 Fe at 1.97–2.09 Å, 2 Bi at 2.38 Å, 1 La at 3.22 Å
O ×1 at 0.7305 0.8255 0.1700; neighbours 2 Fe at 1.97–2.04 Å, 2 Bi at 2.30–2.51 Å
O ×1 at 0.5098 0.1809 0.2412; neighbours 2 Fe at 1.93–2.05 Å, 1 Bi at 2.36 Å, 1 La at 2.56 Å
O ×1 at 0.1043 0.5787 0.0409; neighbours 2 Fe at 1.97–2.09 Å, 2 Bi at 2.26–2.51 Å, 1 La at 3.14 Å
O ×1 at 0.2936 0.3748 0.6348; neighbours 2 Fe at 1.93–2.03 Å, 1 Bi at 2.47 Å, 2 La at 2.58–2.98 Å
O ×1 at 0.7068 0.9743 0.8483; neighbours 2 Fe at 1.95–2.06 Å, 2 Bi at 2.26–2.57 Å
O ×1 at 0.9147 0.7800 0.4484; neighbours 2 Fe at 1.96–2.07 Å, 2 Bi at 2.19–2.61 Å
O ×1 at 0.1912 0.3660 0.1519; neighbours 2 Fe at 1.97–2.07 Å, 2 Bi at 2.24–2.54 Å
O ×1 at 0.7941 0.7552 0.9508; neighbours 2 Fe at 1.95–2.12 Å, 2 Bi at 2.31–2.50 Å, 1 La at 3.06 Å
O ×1 at 0.9882 0.5543 0.5487; neighbours 2 Fe at 1.94–2.11 Å, 2 Bi at 2.38–2.49 Å, 1 La at 3.00 Å
O ×1 at 0.3792 0.1588 0.7513; neighbours 2 Fe at 1.94–2.05 Å, 1 Bi at 2.39 Å, 1 La at 2.54 Å
O ×1 at 0.5889 0.9614 0.3515; neighbours 2 Fe at 1.91–2.03 Å, 1 Bi at 2.44 Å, 1 La at 2.56 Å
O ×1 at 0.5642 0.5227 0.0617; neighbours 2 Fe at 1.94–2.08 Å, 2 Bi at 2.37–2.54 Å, 1 La at 3.05 Å
O ×1 at 0.1697 0.9235 0.8727; neighbours 2 Fe at 1.97–2.08 Å, 2 Bi at 2.28–2.43 Å
O ×1 at 0.3687 0.7242 0.4708; neighbours 2 Fe at 1.96–2.09 Å, 2 Bi at 2.24–2.45 Å
O ×1 at 0.7708 0.3189 0.6600; neighbours 2 Fe at 1.94–2.01 Å, 1 Bi at 2.48 Å, 2 La at 2.64–2.96 Å
O ×1 at 0.9775 0.1222 0.2687; neighbours 2 Fe at 1.92–2.03 Å, 1 Bi at 2.37 Å, 1 La at 2.60 Å
Volume 305.1 Å³ per formula unit, formation energy -42.85 eV per formula unit

---

LaFeBiO6
Space group Pc (No. 7), 18 atoms in the conventional cell
Cell: a = 5.457 Å, b = 6.492 Å, c = 9.100 Å, β = 125.49 °
La ×2 at 0.7468 0.6076 0.7506; neighbours 8 O at 2.46–2.57 Å
Fe ×2 at 0.9523 0.1802 0.9951; neighbours 5 O at 1.77–1.98 Å
Bi ×2 at 0.4686 0.1413 0.5072; neighbours 5 O at 2.00–2.13 Å
O ×2 at 0.8480 0.7743 0.2671; neighbours 1 Fe at 1.83 Å, 1 Bi at 2.12 Å, 1 La at 2.53 Å
O ×2 at 0.2873 0.5976 0.0213; neighbours 1 Bi at 2.00 Å, 2 La at 2.52 Å
O ×2 at 0.7427 0.6012 0.4766; neighbours 1 Fe at 1.77 Å, 2 La at 2.47 Å
O ×2 at 0.0873 0.1629 0.2327; neighbours 1 Fe at 1.84 Å, 1 Bi at 2.13 Å, 1 La at 2.46 Å
O ×2 at 0.7504 0.0912 0.4354; neighbours 1 Fe at 1.98 Å, 1 Bi at 2.01 Å, 1 La at 2.57 Å
O ×2 at 0.3560 0.1240 0.0640; neighbours 1 Fe at 1.94 Å, 1 Bi at 2.00 Å, 1 La at 2.50 Å
Volume 131.2 Å³ per formula unit, formation energy -15.43 eV per formula unit

---

LaFe4Bi3O12
Space group Pm (No. 6), 20 atoms in the conventional cell
Cell: a = 5.423 Å, b = 7.802 Å, c = 5.611 Å, β = 90.52 °
La ×1 at 0.9866 0.0000 0.9547; neighbours 10 O at 2.40–3.22 Å
Fe ×2 at 0.9977 0.7478 0.4975; neighbours 6 O at 1.98–2.04 Å
Fe ×2 at 0.5003 0.2504 0.0011; neighbours 6 O at 2.00–2.04 Å
Bi ×1 at 0.4935 0.5000 0.5427; neighbours 8 O at 2.25–2.74 Å
Bi ×1 at 0.0063 0.5000 0.0415; neighbours 8 O at 2.26–2.69 Å
Bi ×1 at 0.5052 0.0000 0.4555; neighbours 8 O at 2.26–2.72 Å
O ×2 at 0.1922 0.7061 0.8035; neighbours 2 Fe at 2.03 Å, 2 Bi at 2.33–2.73 Å, 1 La at 2.69 Å
O ×2 at 0.3041 0.2948 0.3014; neighbours 2 Fe at 2.03 Å, 3 Bi at 2.33–2.69 Å
O ×2 at 0.8009 0.2137 0.2031; neighbours 2 Fe at 1.98–2.00 Å, 1 La at 2.40 Å, 2 Bi at 2.66–2.72 Å
O ×2 at 0.6991 0.7997 0.7017; neighbours 2 Fe at 2.03 Å, 2 Bi at 2.33–2.74 Å, 1 La at 2.62 Å
O ×1 at 0.5957 0.5000 0.9669; neighbours 2 Fe at 2.02 Å, 2 Bi at 2.26–2.44 Å
O ×1 at 0.9036 0.5000 0.4812; neighbours 2 Fe at 2.00 Å, 2 Bi at 2.25–2.53 Å
O ×1 at 0.4259 0.0000 0.0217; neighbours 2 Fe at 2.00 Å, 2 La at 2.41–3.07 Å, 1 Bi at 2.47 Å
O ×1 at 0.0946 0.0000 0.5192; neighbours 2 Fe at 2.04 Å, 1 Bi at 2.26 Å, 2 La at 2.52–3.22 Å
Volume 237.4 Å³ per formula unit, formation energy -35.52 eV per formula unit